Crystal structure (computed, from a machine-learned potential, ±0.05 eV per atom)

### Sm2Ni2Cd
Space group Cmmm (No. 65), 10 atoms in the conventional cell
Cell: a = 3.960 Å, b = 14.172 Å, c = 3.719 Å
Sm ×4; neighbours 6 Ni at 2.85–2.98 Å, 4 Cd at 3.34 Å, 7 Sm at 3.72–3.96 Å
Cd ×2; neighbours 2 Ni at 2.81 Å, 8 Sm at 3.34 Å
Ni ×4; neighbours 2 Ni at 2.46 Å, 1 Cd at 2.81 Å, 6 Sm at 2.85–2.98 Å
Volume 104.4 Å³ per formula unit, formation energy -2.05 eV per formula unit


Crystal structures (±0.07 eV/atom)

### Tb4NiCd
Space group F-43m (No. 216), 96 atoms in the conventional cell
Cell: a = 13.451 Å
Tb ×16 at 0.8491 0.3491 0.8491; neighbours 3 Ni at 2.78 Å, 3 Cd at 3.39 Å, 9 Tb at 3.45–3.77 Å
Tb ×24 at 0.6891 0.5000 0.0000; neighbours 2 Ni at 2.78 Å, 2 Cd at 3.46 Å, 10 Tb at 3.57–3.60 Å
Tb ×24 at 0.5643 0.2500 0.2500; neighbours 2 Cd at 3.24 Å, 2 Ni at 3.45 Å, 10 Tb at 3.45–3.57 Å
Cd ×16 at 0.0800 0.5800 0.0800; neighbours 3 Cd at 3.04 Å, 9 Tb at 3.24–3.46 Å
Ni ×16 at 0.1424 0.6424 0.6424; neighbours 9 Tb at 2.78–3.45 Å
Volume 152.1 Å³ per formula unit, formation energy -0.292 eV/atom

---

### Tb2Ni2Cd
Space group Cmmm (No. 65), 10 atoms in the conventional cell
Cell: a = 3.925 Å, b = 14.075 Å, c = 3.651 Å
Tb ×4 at 0.5000 0.3626 0.0000; neighbours 6 Ni at 2.81–2.95 Å, 4 Cd at 3.30 Å, 7 Tb at 3.65–3.93 Å
Cd ×2 at 0.5000 0.0000 0.5000; neighbours 2 Ni at 2.79 Å, 8 Tb at 3.30 Å
Ni ×4 at 0.5000 0.1983 0.5000; neighbours 2 Ni at 2.44 Å, 1 Cd at 2.79 Å, 6 Tb at 2.81–2.95 Å
Volume 100.8 Å³ per formula unit, formation energy -0.437 eV/atom

---

### TmNi4Cd
Space group F-43m (No. 216), 24 atoms in the conventional cell
Cell: a = 6.952 Å
Tm ×4 at 0.0000 0.0000 0.0000; neighbours 12 Ni at 2.88 Å, 4 Cd at 3.01 Å
Cd ×4 at 0.2500 0.7500 0.2500; neighbours 12 Ni at 2.88 Å, 4 Tm at 3.01 Å
Ni ×16 at 0.1242 0.6242 0.8758; neighbours 6 Ni at 2.44–2.47 Å, 3 Cd at 2.88 Å, 3 Tm at 2.88 Å
Volume 84.0 Å³ per formula unit, formation energy -0.379 eV/atom

---

### YNi2Cd20
Space group Fd-3m (No. 227), 184 atoms in the conventional cell, origin choice 2
Cell: a = 15.394 Å
Y ×8 at 0.3750 0.3750 0.3750; neighbours 16 Cd at 3.33–3.37 Å
Cd ×96 at 0.1761 0.3099 0.3099; neighbours 10 Cd at 2.83–3.27 Å, 1 Ni at 3.01 Å, 1 Y at 3.37 Å
Cd ×48 at 0.3750 0.8750 0.2383; neighbours 2 Ni at 2.73 Å, 10 Cd at 2.90–3.04 Å
Cd ×16 at 0.5000 0.2500 0.2500; neighbours 12 Cd at 3.27 Å, 2 Y at 3.33 Å
Ni ×16 at 0.5000 0.2500 0.7500; neighbours 12 Cd at 2.73–3.01 Å
Volume 456.0 Å³ per formula unit, formation energy -0.116 eV/atom

---

### Y10NiCd3
Space group P6_3/mmc (No. 194), 28 atoms in the conventional cell
Cell: a = 9.613 Å, c = 9.693 Å
Y ×2 at 0.0000 0.0000 0.0000; neighbours 6 Cd at 3.08 Å, 6 Y at 3.55 Å
Y ×6 at 0.4565 0.9131 0.7500; neighbours 2 Cd at 3.16 Å, 1 Ni at 3.50 Å, 10 Y at 3.55–3.66 Å
Y ×12 at 0.7901 0.5801 0.9375; neighbours 1 Ni at 2.74 Å, 3 Cd at 3.42–3.53 Å, 10 Y at 3.55–3.70 Å
Cd ×6 at 0.1146 0.2292 0.7500; neighbours 10 Y at 3.08–3.53 Å, 2 Cd at 3.30 Å
Ni ×2 at 0.6667 0.3333 0.7500; neighbours 9 Y at 2.74–3.50 Å
Volume 387.8 Å³ per formula unit, formation energy -0.265 eV/atom

---

### Y4NiCd
Space group F-43m (No. 216), 96 atoms in the conventional cell
Cell: a = 13.496 Å
Y ×16 at 0.3498 0.8498 0.6502; neighbours 3 Ni at 2.80 Å, 3 Cd at 3.39 Å, 9 Y at 3.46–3.81 Å
Y ×24 at 0.5000 0.6889 0.5000; neighbours 2 Ni at 2.80 Å, 2 Cd at 3.47 Å, 10 Y at 3.58–3.60 Å
Y ×24 at 0.2500 0.0638 0.7500; neighbours 2 Cd at 3.25 Å, 2 Ni at 3.46 Å, 10 Y at 3.46–3.58 Å
Cd ×16 at 0.0802 0.0802 0.9198; neighbours 3 Cd at 3.06 Å, 9 Y at 3.25–3.47 Å
Ni ×16 at 0.1429 0.6429 0.8571; neighbours 9 Y at 2.80–3.46 Å
Volume 153.6 Å³ per formula unit, formation energy -0.303 eV/atom

---

### YbNi4Cd
Space group F-43m (No. 216), 24 atoms in the conventional cell
Cell: a = 6.948 Å
Yb ×4 at 0.5000 0.5000 0.0000; neighbours 12 Ni at 2.88 Å, 4 Cd at 3.01 Å
Cd ×4 at 0.7500 0.2500 0.7500; neighbours 12 Ni at 2.88 Å, 4 Yb at 3.01 Å
Ni ×16 at 0.6243 0.6243 0.6243; neighbours 6 Ni at 2.44–2.47 Å, 3 Cd at 2.88 Å, 3 Yb at 2.88 Å
Volume 83.9 Å³ per formula unit, formation energy -0.270 eV/atom

---

### NpCd11
Space group Pm-3m (No. 221), 36 atoms in the conventional cell
Cell: a = 9.230 Å
Np ×3 at 0.5000 0.5000 0.0000; neighbours 20 Cd at 3.47–3.77 Å
Cd ×1 at 0.0000 0.0000 0.0000; neighbours 12 Cd at 3.06 Å
Cd ×8 at 0.6571 0.6571 0.3429; neighbours 9 Cd at 2.85–3.47 Å, 3 Np at 3.77 Å
Cd ×12 at 0.8449 0.8449 0.5000; neighbours 8 Cd at 2.85–2.93 Å, 2 Np at 3.49 Å
Cd ×12 at 0.7656 0.7656 0.0000; neighbours 11 Cd at 2.93–3.47 Å, 1 Np at 3.47 Å
Volume 262.1 Å³ per formula unit, formation energy -0.062 eV/atom